# Crystal structures (computed, from a machine-learned potential, ±0.03 eV per atom)

K2Mn5Si12O31
Space group Ama2 (No. 40), 200 atoms in the conventional cell
Cell: a = 14.108 Å, b = 18.060 Å, c = 10.390 Å
K ×4 at 0.5000 0.5000 0.4988
K ×4 at 0.2500 0.3328 0.9989
Mn ×8 at 0.5070 0.3331 0.9987
Mn ×8 at 0.5002 0.2536 0.2520
Mn ×4 at 0.5000 0.5000 0.9929
Si ×8 at 0.3634 0.4445 0.7836
Si ×8 at 0.3637 0.3862 0.2728
Si ×8 at 0.3631 0.1691 0.9409
Si ×8 at 0.1371 0.0542 0.7124
Si ×8 at 0.1371 0.1154 0.2258
Si ×8 at 0.1368 0.3304 0.5590
O ×4 at 0.2500 0.4365 0.8024
O ×4 at 0.2500 0.3815 0.2528
O ×4 at 0.2500 0.1835 0.9438
O ×4 at 0.2500 0.0510 0.6957
O ×4 at 0.2500 0.1237 0.2375
O ×4 at 0.2500 0.3216 0.5652
O ×8 at 0.4151 0.4195 0.9127
O ×8 at 0.4146 0.3332 0.1715
O ×8 at 0.4156 0.2455 0.9132
O ×8 at 0.0828 0.0759 0.5839
O ×8 at 0.0810 0.1695 0.3189
O ×8 at 0.0823 0.2559 0.5924
O ×8 at 0.3940 0.3962 0.6585
O ×8 at 0.3965 0.4720 0.2608
O ×8 at 0.3933 0.1309 0.0762
O ×8 at 0.1096 0.1090 0.8309
O ×8 at 0.1079 0.0293 0.2499
O ×8 at 0.1073 0.3617 0.4179
O ×4 at 0.2500 0.1762 0.5472
Volume 661.8 Å³ per formula unit, formation energy -141.44 eV per formula unit

---

K2Zn4Mn2Si4O15
Space group Imm2 (No. 44), 54 atoms in the conventional cell
Cell: a = 9.018 Å, b = 15.736 Å, c = 5.178 Å
K ×4 at 0.5000 0.1162 0.5736
Mn ×4 at 0.1561 0.0000 0.6152
Zn ×8 at 0.6885 0.3064 0.4733
Si ×4 at 0.1723 0.5000 0.5627
Si ×4 at 0.0000 0.1942 0.4848
O ×2 at 0.0000 0.5000 0.4626
O ×4 at 0.1753 0.5000 0.8684
O ×4 at 0.0000 0.2150 0.1725
O ×4 at 0.5000 0.4063 0.0384
O ×8 at 0.2489 0.4197 0.4184
O ×8 at 0.6484 0.2631 0.1171
Volume 367.4 Å³ per formula unit, formation energy -68.74 eV per formula unit

---

# Crystal structures (±5 kJ/mol per atom)

KSmMn4O12
Space group P1 (No. 1), 18 atoms in the conventional cell
Cell: a = 5.525 Å, b = 5.535 Å, c = 8.296 Å, α = 84.95 °, β = 88.35 °, γ = 66.11 °
K ×1 at 0.6439 0.3065 0.5339; neighbours 11 O at 2.64–3.39 Å
Sm ×1 at 0.5836 0.2216 0.9865; neighbours 9 O at 2.33–3.29 Å
Mn ×1 at 0.4456 0.8578 0.7925; neighbours 6 O at 1.62–2.51 Å
Mn ×1 at 0.4765 0.8885 0.3152; neighbours 4 O at 1.59–1.74 Å
Mn ×1 at 0.0038 0.4742 0.2165; neighbours 6 O at 1.64–2.67 Å
Mn ×1 at 0.0251 0.5665 0.8018; neighbours 5 O at 1.79–1.92 Å
O ×1 at 0.2376 0.7404 0.7033; neighbours 2 Mn at 1.74–1.92 Å, 1 K at 2.97 Å
O ×1 at 0.7297 0.4893 0.8133; neighbours 2 Mn at 1.85–2.00 Å, 1 Sm at 2.33 Å, 1 K at 2.74 Å
O ×1 at 0.8314 0.2975 0.1843; neighbours 1 Mn at 1.66 Å, 1 Sm at 2.34 Å, 1 K at 3.05 Å
O ×1 at 0.3060 0.7223 0.2906; neighbours 2 Mn at 1.59–2.67 Å, 1 K at 2.96 Å
O ×1 at 0.2863 0.2387 0.7572; neighbours 2 Mn at 1.87–1.93 Å, 1 Sm at 2.52 Å, 1 K at 2.78 Å
O ×1 at 0.7562 0.9126 0.7949; neighbours 2 Mn at 1.86–1.89 Å, 1 Sm at 2.33 Å, 1 K at 2.82 Å
O ×1 at 0.7399 0.8135 0.1804; neighbours 2 Mn at 1.74–1.86 Å, 1 Sm at 2.51 Å
O ×1 at 0.3508 0.2075 0.2303; neighbours 2 Mn at 1.71–1.89 Å, 1 Sm at 2.38 Å, 1 K at 3.23 Å
O ×1 at 0.3650 0.8705 0.9820; neighbours 1 Mn at 1.62 Å, 2 Sm at 2.67–3.29 Å
O ×1 at 0.5691 0.8728 0.4989; neighbours 2 Mn at 1.61–2.51 Å, 2 K at 2.64–2.98 Å
O ×1 at 0.1414 0.5325 0.0052; neighbours 2 Mn at 1.79–1.94 Å, 1 Sm at 2.36 Å
O ×1 at 0.0093 0.4887 0.4132; neighbours 1 Mn at 1.64 Å, 2 K at 2.73–3.39 Å
Volume 231.0 Å³ per formula unit, formation energy -2972 kJ/mol

KSrSmMnO6
Space group Cm (No. 8), 20 atoms in the conventional cell
Cell: a = 9.920 Å, b = 5.723 Å, c = 5.766 Å, β = 125.26 °
K ×2 at 0.7495 0.0000 0.2495; neighbours 12 O at 2.73–3.04 Å
Sr ×2 at 0.2521 0.0000 0.7557; neighbours 12 O at 2.64–3.14 Å
Sm ×2 at 0.9992 0.5000 0.4993; neighbours 6 O at 2.21 Å
Mn ×2 at 0.5013 0.5000 0.0020; neighbours 6 O at 1.86 Å
O ×4 at 0.0205 0.2228 0.7853; neighbours 1 Mn at 1.87 Å, 1 Sm at 2.21 Å, 2 Sr at 2.72–3.02 Å, 2 K at 2.80–2.97 Å
O ×4 at 0.9792 0.7650 0.2013; neighbours 1 Mn at 1.86 Å, 1 Sm at 2.21 Å, 2 Sr at 2.70–3.06 Å, 2 K at 2.79–2.95 Å
O ×2 at 0.7278 0.5000 0.2759; neighbours 1 Mn at 1.86 Å, 1 Sm at 2.21 Å, 2 Sr at 2.64–3.14 Å, 2 K at 2.88 Å
O ×2 at 0.2713 0.5000 0.7444; neighbours 1 Mn at 1.87 Å, 1 Sm at 2.21 Å, 2 K at 2.73–3.04 Å, 2 Sr at 2.87 Å
Volume 133.6 Å³ per formula unit, formation energy -2186 kJ/mol

KMnSn3O8
Space group Pc (No. 7), 26 atoms in the conventional cell
Cell: a = 10.167 Å, b = 3.167 Å, c = 14.560 Å, β = 134.30 °
K ×2 at 0.9811 0.3134 0.9938; neighbours 10 O at 2.84–3.42 Å
Mn ×2 at 0.5203 0.7494 0.3518; neighbours 6 O at 1.91–2.30 Å
Sn ×2 at 0.4812 0.2247 0.1553; neighbours 6 O at 2.02–2.09 Å
Sn ×2 at 0.8106 0.7590 0.1564; neighbours 6 O at 2.01–2.12 Å
Sn ×2 at 0.1932 0.7283 0.8383; neighbours 6 O at 1.96–2.12 Å
O ×2 at 0.7164 0.2576 0.0381; neighbours 1 Mn at 1.94 Å, 2 Sn at 2.02 Å, 1 K at 3.18 Å
O ×2 at 0.2807 0.2266 0.9601; neighbours 3 Sn at 2.03–2.06 Å, 1 K at 3.42 Å
O ×2 at 0.6088 0.7280 0.1519; neighbours 3 Sn at 2.01–2.08 Å
O ×2 at 0.3976 0.7103 0.8507; neighbours 2 Mn at 1.91–2.11 Å, 1 Sn at 1.96 Å
O ×2 at 0.3542 0.7214 0.1605; neighbours 1 Mn at 2.01 Å, 2 Sn at 2.07–2.09 Å, 2 K at 3.01–3.31 Å
O ×2 at 0.6533 0.8288 0.8475; neighbours 2 Mn at 1.93–2.30 Å, 1 Sn at 2.02 Å, 2 K at 2.84–2.90 Å
O ×2 at 0.0577 0.2302 0.7044; neighbours 3 Sn at 2.09–2.12 Å, 2 K at 2.96–3.10 Å
O ×2 at 0.9447 0.2618 0.2912; neighbours 3 Sn at 2.11–2.12 Å, 2 K at 3.02–3.26 Å
Volume 167.8 Å³ per formula unit, formation energy -2502 kJ/mol

K2MnU3O11
Space group R-3c (No. 167), 102 atoms in the conventional cell
Cell: a = 6.791 Å, c = 36.793 Å
K ×12 at 0.0000 0.0000 0.3285; neighbours 10 O at 2.78–3.36 Å
U ×18 at 0.3649 0.0000 0.2500; neighbours 7 O at 1.91–2.59 Å
Mn ×6 at 0.3333 0.6667 0.1667; neighbours 6 O at 2.19 Å
O ×36 at 0.3142 0.3873 0.1344; neighbours 1 U at 1.91 Å, 1 Mn at 2.19 Å, 2 K at 2.78 Å
O ×18 at 0.7459 0.0000 0.2500; neighbours 3 U at 2.20–2.59 Å, 2 K at 3.36 Å
O ×12 at 0.3333 0.6667 0.0716; neighbours 3 U at 2.21 Å, 1 K at 2.81 Å
Volume 244.9 Å³ per formula unit, formation energy -5014 kJ/mol
Same arrangement of atoms: Rb2MnU3O11

K2MnV4O12
Space group P2_1/c (No. 14), 38 atoms in the conventional cell
Cell: a = 8.164 Å, b = 9.154 Å, c = 9.664 Å, β = 122.98 °
K ×4 at 0.2371 0.3013 0.5967; neighbours 10 O at 2.72–3.33 Å
Mn ×2 at 0.5000 0.5000 0.0000; neighbours 6 O at 2.11–2.15 Å
V ×4 at 0.9636 0.0591 0.2630; neighbours 4 O at 1.62–1.82 Å
V ×4 at 0.7143 0.2913 0.3802; neighbours 4 O at 1.65–1.79 Å
O ×4 at 0.9106 0.8940 0.2864; neighbours 1 V at 1.62 Å, 2 K at 2.72–3.32 Å
O ×4 at 0.2049 0.0796 0.3644; neighbours 1 V at 1.67 Å, 1 Mn at 2.15 Å, 2 K at 2.93–2.95 Å
O ×4 at 0.5830 0.1826 0.4190; neighbours 1 V at 1.65 Å, 1 Mn at 2.11 Å, 1 K at 2.85 Å
O ×4 at 0.5575 0.3854 0.2126; neighbours 1 V at 1.66 Å, 1 Mn at 2.12 Å, 2 K at 2.80–3.33 Å
O ×4 at 0.8606 0.0833 0.0436; neighbours 2 V at 1.79–1.82 Å, 2 K at 2.82–3.02 Å
O ×4 at 0.8720 0.3088 0.8418; neighbours 2 V at 1.78–1.80 Å, 1 K at 2.82 Å
Volume 302.9 Å³ per formula unit, formation energy -4413 kJ/mol

KMnVO4
Space group P2_1/c (No. 14), 112 atoms in the conventional cell
Cell: a = 12.014 Å, b = 5.609 Å, c = 23.950 Å, β = 105.79 °
K ×4 at 0.1307 0.2142 0.6860; neighbours 10 O at 2.63–3.26 Å
K ×4 at 0.3698 0.7132 0.5640; neighbours 11 O at 2.73–3.38 Å
K ×4 at 0.1871 0.7369 0.8078; neighbours 11 O at 2.65–3.50 Å
K ×4 at 0.5462 0.7274 0.8135; neighbours 10 O at 2.58–3.20 Å
Mn ×4 at 0.6228 0.7653 0.1823; neighbours 6 O at 2.11–2.21 Å
Mn ×4 at 0.3228 0.2584 0.9378; neighbours 6 O at 2.06–2.56 Å
Mn ×4 at 0.1190 0.7400 0.4412; neighbours 6 O at 2.14–2.30 Å
Mn ×4 at 0.0710 0.7228 0.5751; neighbours 4 O at 2.03–2.08 Å
V ×4 at 0.8279 0.7300 0.9638; neighbours 4 O at 1.65–1.76 Å
V ×4 at 0.6784 0.2733 0.2926; neighbours 4 O at 1.70–1.72 Å
V ×4 at 0.0780 0.2509 0.8451; neighbours 4 O at 1.65–1.77 Å
V ×4 at 0.4249 0.7736 0.4298; neighbours 4 O at 1.69–1.75 Å
O ×4 at 0.4074 0.5079 0.3918; neighbours 1 V at 1.73 Å, 2 Mn at 2.19–2.25 Å, 3 K at 2.88–3.20 Å
O ×4 at 0.7184 0.7422 0.4054; neighbours 1 V at 1.65 Å, 4 K at 2.58–3.38 Å
O ×4 at 0.4645 0.2494 0.0094; neighbours 1 V at 1.69 Å, 1 Mn at 2.06 Å, 2 K at 3.00–3.25 Å
O ×4 at 0.4478 0.7790 0.1872; neighbours 1 V at 1.71 Å, 1 Mn at 2.14 Å, 4 K at 2.77–2.93 Å
O ×4 at 0.0019 0.1751 0.2791; neighbours 1 V at 1.65 Å, 4 K at 2.68–3.15 Å
O ×4 at 0.9447 0.0373 0.1367; neighbours 1 V at 1.72 Å, 1 Mn at 2.14 Å, 2 K at 2.63–2.65 Å
O ×4 at 0.7956 0.6117 0.5203; neighbours 1 V at 1.75 Å, 2 Mn at 2.12–2.30 Å, 1 K at 3.03 Å
O ×4 at 0.7760 0.7180 0.1509; neighbours 1 V at 1.74 Å, 2 Mn at 2.14–2.19 Å, 2 K at 2.73–3.21 Å
O ×4 at 0.8568 0.0757 0.4781; neighbours 1 V at 1.76 Å, 2 Mn at 2.06–2.14 Å, 1 K at 2.89 Å
O ×4 at 0.3178 0.0200 0.2490; neighbours 1 V at 1.71 Å, 1 Mn at 2.11 Å, 4 K at 2.78–3.09 Å
O ×4 at 0.2954 0.8501 0.4452; neighbours 1 V at 1.75 Å, 2 Mn at 2.18–2.23 Å, 2 K at 2.85–3.23 Å
O ×4 at 0.5534 0.4997 0.1136; neighbours 1 V at 1.70 Å, 2 Mn at 2.21–2.56 Å, 3 K at 2.69–3.44 Å
O ×4 at 0.7962 0.2651 0.3514; neighbours 1 V at 1.70 Å, 1 Mn at 2.03 Å, 3 K at 3.04–3.25 Å
O ×4 at 0.0394 0.4439 0.8952; neighbours 1 V at 1.77 Å, 2 Mn at 2.08–2.17 Å, 2 K at 2.85–3.50 Å
O ×4 at 0.0525 0.3684 0.5497; neighbours 1 V at 1.74 Å, 2 Mn at 2.07–2.21 Å, 1 K at 3.26 Å
O ×4 at 0.6769 0.4697 0.7486; neighbours 1 V at 1.72 Å, 1 Mn at 2.14 Å, 4 K at 2.72–3.01 Å
Volume 97.1 Å³ per formula unit, formation energy -1601 kJ/mol

KYMnWO6
Space group P2_1 (No. 4), 20 atoms in the conventional cell
Cell: a = 5.449 Å, b = 5.608 Å, c = 8.109 Å, β = 90.77 °
K ×2 at 0.7470 0.7467 0.0036; neighbours 11 O at 2.51–3.51 Å
Y ×2 at 0.7597 0.8354 0.5007; neighbours 8 O at 2.29–2.48 Å
Mn ×2 at 0.2455 0.7817 0.2510; neighbours 6 O at 2.09–2.28 Å
W ×2 at 0.2677 0.7703 0.7484; neighbours 6 O at 1.83–2.06 Å
O ×2 at 0.0646 0.0413 0.6802; neighbours 1 W at 1.96 Å, 1 Mn at 2.24 Å, 2 Y at 2.41–2.48 Å, 1 K at 2.98 Å
O ×2 at 0.0265 0.0769 0.3223; neighbours 1 W at 2.01 Å, 1 Mn at 2.13 Å, 2 Y at 2.34–2.47 Å, 2 K at 3.08–3.51 Å
O ×2 at 0.4482 0.4483 0.2444; neighbours 1 W at 1.84 Å, 1 Mn at 2.17 Å, 1 Y at 2.45 Å, 2 K at 2.53–3.06 Å
O ×2 at 0.4255 0.4725 0.7577; neighbours 1 W at 1.88 Å, 1 Mn at 2.09 Å, 1 Y at 2.44 Å, 2 K at 2.51–3.05 Å
O ×2 at 0.3541 0.7322 0.5031; neighbours 1 W at 2.06 Å, 1 Mn at 2.14 Å, 2 Y at 2.29–2.31 Å
O ×2 at 0.2112 0.7782 0.9702; neighbours 1 W at 1.83 Å, 1 Mn at 2.28 Å, 4 K at 2.55–3.00 Å
Volume 123.9 Å³ per formula unit, formation energy -2627 kJ/mol

K2MnP2
Space group C2/m (No. 12), 10 atoms in the conventional cell
Cell: a = 6.008 Å, b = 4.529 Å, c = 10.987 Å, β = 104.82 °
K ×4 at 0.8339 0.5000 0.1899; neighbours 3 P at 3.27–3.35 Å, 1 Mn at 3.30 Å, 10 K at 3.76–5.07 Å
Mn ×2 at 0.0000 0.5000 0.5000; neighbours 6 P at 2.53–2.57 Å, 2 K at 3.30 Å
P ×4 at 0.9392 0.0000 0.5881; neighbours 1 P at 2.24 Å, 3 Mn at 2.53–2.57 Å, 3 K at 3.27–3.35 Å
Volume 144.5 Å³ per formula unit, formation energy -94 kJ/mol